## Crystal structures (computed, from a machine-learned potential, ±0.7 kcal/mol per atom)

### BiVO5
Space group P2_1/c (No. 14), 28 atoms in the conventional cell
Cell: a = 5.776 Å, b = 8.661 Å, c = 8.368 Å, β = 113.73 °
V ×4 at 0.6380 0.3591 0.9262; neighbours 5 O at 1.59–2.28 Å
Bi ×4 at 0.0049 0.9314 0.8255; neighbours 6 O at 2.02–2.81 Å
O ×4 at 0.2094 0.9681 0.6751; neighbours 1 V at 1.73 Å, 1 Bi at 2.07 Å
O ×4 at 0.6799 0.9373 0.6088; neighbours 2 V at 1.87–2.28 Å, 1 Bi at 2.02 Å
O ×4 at 0.1296 0.7912 0.3639; neighbours 1 V at 1.83 Å, 2 Bi at 2.04–2.81 Å
O ×4 at 0.1870 0.4023 0.5040; neighbours 2 Bi at 2.04–2.14 Å
O ×4 at 0.4337 0.7009 0.6793; neighbours 1 V at 1.59 Å
Volume 95.8 Å³ per formula unit, formation energy -231 kcal/mol

### Cu14I19
Space group P1 (No. 1), 33 atoms in the conventional cell
Cell: a = 4.229 Å, b = 4.233 Å, c = 62.290 Å, α = 89.02 °, β = 89.02 °, γ = 60.07 °
Cu ×1 at 0.4280 0.4860 0.1216; neighbours 4 I at 2.56–2.69 Å
Cu ×1 at 0.7326 0.5871 0.2594; neighbours 4 I at 2.47–2.67 Å
Cu ×1 at 0.0746 0.8671 0.3645; neighbours 4 I at 2.57–2.67 Å
Cu ×1 at 0.7345 0.5252 0.4211; neighbours 4 I at 2.59–2.63 Å
Cu ×1 at 0.3946 0.1826 0.4772; neighbours 4 I at 2.59–2.62 Å
Cu ×1 at 0.0538 0.8400 0.5333; neighbours 4 I at 2.60–2.61 Å
Cu ×1 at 0.7126 0.4962 0.5894; neighbours 4 I at 2.60 Å
Cu ×1 at 0.3697 0.1522 0.6454; neighbours 4 I at 2.60 Å
Cu ×1 at 0.0258 0.8076 0.7015; neighbours 4 I at 2.60 Å
Cu ×1 at 0.6814 0.4624 0.7575; neighbours 4 I at 2.60 Å
Cu ×1 at 0.3375 0.1170 0.8136; neighbours 4 I at 2.60 Å
Cu ×1 at 0.9953 0.7718 0.8696; neighbours 4 I at 2.60 Å
Cu ×1 at 0.6523 0.4271 0.9257; neighbours 4 I at 2.60 Å
Cu ×1 at 0.3340 0.0890 0.9830; neighbours 4 I at 2.57–2.69 Å
I ×1 at 0.0514 0.1297 0.0205; neighbours 1 Cu at 2.57 Å, 1 I at 2.78 Å
I ×1 at 0.4056 0.9727 0.0597; neighbours 2 I at 2.78–3.14 Å
I ×1 at 0.7505 0.8128 0.1056; neighbours 3 Cu at 2.56–2.69 Å, 1 I at 3.14 Å
I ×1 at 0.0732 0.9142 0.2435; neighbours 3 Cu at 2.62–2.67 Å, 1 I at 3.12 Å
I ×1 at 0.3613 0.2354 0.1581; neighbours 1 Cu at 2.56 Å, 1 I at 2.79 Å
I ×1 at 0.2205 0.5890 0.1974; neighbours 2 I at 2.79–3.12 Å
I ×1 at 0.7453 0.5444 0.2990; neighbours 1 Cu at 2.47 Å
I ×1 at 0.4103 0.2031 0.3515; neighbours 3 Cu at 2.57 Å
I ×1 at 0.0701 0.8614 0.4074; neighbours 4 Cu at 2.59–2.67 Å
I ×1 at 0.3895 0.1761 0.5192; neighbours 4 Cu at 2.60–2.62 Å
I ×1 at 0.7302 0.5188 0.4633; neighbours 4 Cu at 2.59–2.63 Å
I ×1 at 0.0481 0.8324 0.5753; neighbours 4 Cu at 2.60–2.61 Å
I ×1 at 0.7054 0.4883 0.6313; neighbours 4 Cu at 2.60 Å
I ×1 at 0.3614 0.1439 0.6873; neighbours 4 Cu at 2.60 Å
I ×1 at 0.6734 0.4532 0.7994; neighbours 4 Cu at 2.60 Å
I ×1 at 0.0172 0.7986 0.7433; neighbours 4 Cu at 2.60 Å
I ×1 at 0.9885 0.7638 0.9114; neighbours 4 Cu at 2.60 Å
I ×1 at 0.3310 0.1082 0.8554; neighbours 4 Cu at 2.60 Å
I ×1 at 0.6533 0.4274 0.9674; neighbours 4 Cu at 2.58–2.69 Å
Volume 966.1 Å³ per formula unit, formation energy -206 kcal/mol